Reaction energies between solids at 0 K (computed)

4 LiBr + HfI4 ⟶ 4 LiI + HfBr4   19 ± 2 kcal/mol
2 RbF + CdI2 ⟶ 2 RbI + CdF2   -12 ± 1.2 kcal/mol
2 RbCl + BaF2 ⟶ 2 RbF + BaCl2   25 ± 1.2 kcal/mol
4 LaF3 + 3 ZrO2 ⟶ 2 La2O3 + 3 ZrF4   205 ± 10 kcal/mol
2 BeI2 + ZrO2 ⟶ 2 BeO + ZrI4   -48 ± 3 kcal/mol
SrBr2 + CdCl2 ⟶ SrCl2 + CdBr2   -9 ± 1 kcal/mol
6 K2Se + Hf3N4 ⟶ 4 K3N + 3 HfSe2   675 ± 20 kcal/mol
GaF3 + LuCl3 ⟶ GaCl3 + LuF3   -28 ± 1.3 kcal/mol
BeI2 + CaTe ⟶ BeTe + CaI2   -17 ± 3 kcal/mol
4 KCl + HfF4 ⟶ 4 KF + HfCl4   99 ± 2 kcal/mol